Crystal structures (computed, ±0.05 eV per atom)

### OsIrAl2
Space group Fm-3m (No. 225), 16 atoms in the conventional cell
Cell: a = 5.972 Å
Al ×8 at 0.7500 0.2500 0.2500; neighbours 4 Ir at 2.59 Å, 4 Os at 2.59 Å, 6 Al at 2.99 Å
Ir ×4 at 0.0000 0.5000 0.5000; neighbours 8 Al at 2.59 Å, 6 Os at 2.99 Å
Os ×4 at 0.5000 0.5000 0.5000; neighbours 8 Al at 2.59 Å, 6 Ir at 2.99 Å
Volume 53.2 Å³ per formula unit, formation energy -2.73 eV per formula unit
Same arrangement of atoms: Sc2TcNi, TiWTl2, VRh2Cu, LiRh2Pb

### Li9Co5Mn2O16
Space group C2/m (No. 12), 64 atoms in the conventional cell
Cell: a = 18.762 Å, b = 5.631 Å, c = 4.952 Å, β = 100.97 °
Li ×4 at 0.7500 0.7500 0.5000; neighbours 6 O at 2.03–2.09 Å
Li ×4 at 0.6173 0.0000 0.2550; neighbours 6 O at 1.91–2.21 Å
Li ×4 at 0.5000 0.2635 0.0000; neighbours 6 O at 2.06–2.15 Å
Li ×4 at 0.8873 0.0000 0.7373; neighbours 6 O at 1.94–2.30 Å
Li ×2 at 0.0000 0.0000 0.5000; neighbours 6 O at 2.01–2.04 Å
Mn ×4 at 0.7496 0.5000 0.0012; neighbours 6 O at 1.88–1.91 Å, 2 Mn at 2.82 Å
Co ×8 at 0.6232 0.7488 0.7506; neighbours 6 O at 1.87–1.99 Å
Co ×2 at 0.0000 0.5000 0.5000; neighbours 6 O at 1.91 Å
O ×8 at 0.8072 0.7478 0.8916; neighbours 2 Mn at 1.91 Å, 1 Co at 1.99 Å, 3 Li at 2.03–2.30 Å
O ×4 at 0.6872 0.0000 0.6546; neighbours 1 Mn at 1.88 Å, 2 Co at 1.97 Å, 3 Li at 2.07–2.16 Å
O ×8 at 0.5634 0.2383 0.4037; neighbours 2 Co at 1.87–1.91 Å, 4 Li at 1.91–2.13 Å
O ×4 at 0.9301 0.0000 0.1292; neighbours 2 Co at 1.88 Å, 4 Li at 1.95–2.06 Å
O ×4 at 0.6857 0.5000 0.6532; neighbours 1 Mn at 1.90 Å, 2 Co at 1.94 Å, 3 Li at 2.09–2.15 Å
O ×4 at 0.9343 0.5000 0.1512; neighbours 3 Co at 1.90–1.92 Å, 3 Li at 2.06–2.15 Å
Volume 256.8 Å³ per formula unit, formation energy -59.98 eV per formula unit

### MgN6Br2
Space group P1 (No. 1), 9 atoms in the conventional cell
Cell: a = 5.348 Å, b = 6.574 Å, c = 7.097 Å, α = 85.08 °, β = 68.32 °, γ = 66.47 °
Mg ×1 at 0.0443 0.0443 0.8801; neighbours 3 N at 2.28–2.52 Å, 2 Br at 2.39–2.40 Å
Br ×1 at 0.8076 0.8357 0.1145; neighbours 1 Mg at 2.39 Å
Br ×1 at 0.4548 0.1344 0.6790; neighbours 1 Mg at 2.40 Å
N ×1 at 0.5715 0.5665 0.8677; neighbours 1 N at 1.09 Å
N ×1 at 0.0118 0.2336 0.1876; neighbours 1 N at 1.10 Å, 1 Mg at 2.52 Å
N ×1 at 0.2392 0.6862 0.4657; neighbours 1 N at 1.10 Å
N ×1 at 0.1620 0.8058 0.5939; neighbours 1 N at 1.10 Å, 1 Mg at 2.41 Å
N ×1 at 0.7107 0.3951 0.8816; neighbours 1 N at 1.09 Å, 1 Mg at 2.28 Å
N ×1 at 0.9981 0.2984 0.3300; neighbours 1 N at 1.10 Å
Volume 212.0 Å³ per formula unit, formation energy -4.31 eV per formula unit

### NdPt2Ge2
Space group P4/nmm (No. 129), 10 atoms in the conventional cell, origin choice 2
Cell: a = 4.303 Å, c = 9.942 Å
Nd ×2 at 0.2500 0.2500 0.7462; neighbours 9 Ge at 3.26–3.84 Å, 9 Pt at 3.28–3.68 Å, 4 Nd at 4.30 Å
Ge ×2 at 0.2500 0.2500 0.1319; neighbours 5 Pt at 2.43–2.52 Å, 5 Nd at 3.28–3.84 Å
Ge ×2 at 0.2500 0.7500 0.5000; neighbours 4 Pt at 2.48 Å, 4 Nd at 3.26 Å
Pt ×2 at 0.2500 0.2500 0.3765; neighbours 5 Ge at 2.43–2.48 Å, 5 Nd at 3.28–3.68 Å
Pt ×2 at 0.2500 0.7500 0.0000; neighbours 4 Ge at 2.52 Å, 4 Pt at 3.04 Å, 4 Nd at 3.32 Å
Volume 92.0 Å³ per formula unit, formation energy -4.91 eV per formula unit
Same arrangement of atoms: CePt2Ge2, ThAu2Al2, TbIr2Ge2, SrAu2Al2

### Li2MnCr3O8
Space group P4_32_12 (No. 96), 56 atoms in the conventional cell
Cell: a = 8.127 Å, c = 8.238 Å
Li ×8 at 0.4977 0.2481 0.8779; neighbours 4 O at 1.93–1.97 Å
Mn ×4 at 0.3788 0.6212 0.7500; neighbours 6 O at 1.90 Å
Cr ×8 at 0.3726 0.8711 0.9983; neighbours 6 O at 1.97–1.99 Å
Cr ×4 at 0.3732 0.3732 0.5000; neighbours 6 O at 1.87–1.95 Å
O ×8 at 0.3903 0.6279 0.9816; neighbours 1 Mn at 1.91 Å, 2 Cr at 1.93–1.99 Å, 1 Li at 1.95 Å
O ×8 at 0.3881 0.8545 0.7599; neighbours 1 Mn at 1.90 Å, 1 Li at 1.94 Å, 2 Cr at 1.97 Å
O ×8 at 0.3831 0.1441 0.4889; neighbours 3 Cr at 1.87–1.99 Å, 1 Li at 1.97 Å
O ×8 at 0.3864 0.3686 0.2633; neighbours 1 Mn at 1.91 Å, 1 Li at 1.93 Å, 2 Cr at 1.95–1.97 Å
Volume 136.0 Å³ per formula unit, formation energy -31.32 eV per formula unit
Same arrangement of atoms: Li2Cr3SnO8, Li2FeTi3O8, Li2CoFe3O8, Li2Ni3SnO8

### Sm3Pd2Si2
Space group Pbcm (No. 57), 28 atoms in the conventional cell
Cell: a = 5.663 Å, b = 7.931 Å, c = 13.032 Å
Sm ×4 at 0.6447 0.7548 0.7500; neighbours 5 Si at 3.02–3.26 Å, 4 Pd at 3.05–3.10 Å, 8 Sm at 3.53–4.29 Å
Sm ×8 at 0.1305 0.8962 0.6037; neighbours 4 Pd at 2.95–3.14 Å, 5 Si at 2.98–3.54 Å, 8 Sm at 3.49–4.23 Å
Si ×4 at 0.1534 0.6073 0.7500; neighbours 2 Pd at 2.50 Å, 7 Sm at 2.98–3.11 Å
Si ×4 at 0.6703 0.7500 0.5000; neighbours 4 Pd at 2.59–2.63 Å, 8 Sm at 3.16–3.54 Å
Pd ×8 at 0.3828 0.5444 0.5908; neighbours 3 Si at 2.50–2.63 Å, 1 Pd at 2.80 Å, 6 Sm at 2.95–3.14 Å
Volume 146.3 Å³ per formula unit, formation energy -6.40 eV per formula unit

### Li2CrS3
Space group C2/m (No. 12), 24 atoms in the conventional cell
Cell: a = 6.039 Å, b = 10.407 Å, c = 6.211 Å, β = 108.68 °
Li ×4 at 0.0000 0.1555 0.5000; neighbours 6 S at 2.51–2.63 Å
Li ×2 at 0.0000 0.5000 0.5000; neighbours 6 S at 2.46–2.62 Å
Li ×2 at 0.5000 0.5000 0.0000; neighbours 6 S at 2.53–2.56 Å
Cr ×4 at 0.0000 0.6715 0.0000; neighbours 6 S at 2.33–2.39 Å
S ×4 at 0.2192 0.5000 0.2270; neighbours 2 Cr at 2.39 Å, 4 Li at 2.46–2.55 Å
S ×8 at 0.2433 0.3205 0.7681; neighbours 2 Cr at 2.33–2.37 Å, 4 Li at 2.51–2.63 Å
Volume 92.4 Å³ per formula unit, formation energy -6.37 eV per formula unit

### MgPr4
Space group I4/m (No. 87), 10 atoms in the conventional cell
Cell: a = 9.127 Å, c = 3.834 Å
Pr ×8 at 0.9139 0.2808 0.0000; neighbours 3 Mg at 3.30–4.28 Å, 11 Pr at 3.59–4.30 Å
Mg ×2 at 0.5000 0.5000 0.0000; neighbours 12 Pr at 3.30–4.28 Å
Volume 159.7 Å³ per formula unit, formation energy -0.10 eV per formula unit